# Crystal structure (calculated, from a machine-learned potential, ±0.03 eV per atom)

### RuReCl2
Space group P1 (No. 1), 4 atoms in the conventional cell
Cell: a = 3.598 Å, b = 3.890 Å, c = 6.311 Å, α = 89.12 °, β = 87.31 °, γ = 81.96 °
Re ×1 at 0.9153 0.7144 0.3548; neighbours 3 Ru at 2.24–2.55 Å, 2 Cl at 2.33–2.36 Å
Ru ×1 at 0.5299 0.3127 0.4024; neighbours 3 Re at 2.24–2.55 Å, 2 Cl at 2.33–2.47 Å
Cl ×1 at 0.7973 0.9934 0.6860; neighbours 1 Ru at 2.33 Å, 1 Re at 2.36 Å
Cl ×1 at 0.2574 0.4795 0.0567; neighbours 1 Re at 2.33 Å, 1 Ru at 2.47 Å
Volume 87.4 Å³ per formula unit, formation energy 1.53 eV per formula unit

* * *

Ag3PSe4
Space group Pmn2_1 (No. 31), 16 atoms in the conventional cell
Cell: a = 7.895 Å, b = 7.242 Å, c = 6.627 Å
Ag ×4; neighbours 4 Se at 2.58–2.73 Å
Ag ×2; neighbours 4 Se at 2.60–2.91 Å
P ×2; neighbours 4 Se at 2.21 Å
Se ×4; neighbours 1 P at 2.22 Å, 3 Ag at 2.61–2.73 Å
Se ×2; neighbours 1 P at 2.21 Å, 3 Ag at 2.58–2.91 Å
Se ×2; neighbours 1 P at 2.21 Å, 3 Ag at 2.60–2.72 Å
Volume 189.5 Å³ per formula unit, formation energy -1.25 eV per formula unit